## Relaxed crystal structure (calculated, ±0.7 kcal/mol per atom)

Li2Fe3O3F5
Space group Cm (No. 8), 26 atoms in the conventional cell
Cell: a = 10.181 Å, b = 5.786 Å, c = 5.970 Å, β = 125.64 °
Li ×4 at 0.1246 0.7620 0.6254; neighbours 4 F at 1.91–2.13 Å, 2 O at 2.08–2.10 Å
Fe ×2 at 0.8622 0.5000 0.1276; neighbours 4 F at 1.88–2.08 Å, 2 O at 1.92 Å
Fe ×2 at 0.7489 0.0000 0.2280; neighbours 3 O at 1.81–1.87 Å, 1 F at 1.97 Å
Fe ×2 at 0.8861 0.5000 0.6299; neighbours 3 O at 1.87–2.00 Å, 3 F at 1.94–2.03 Å
O ×4 at 0.8741 0.7313 0.3705; neighbours 3 Fe at 1.87–2.00 Å, 1 Li at 2.08 Å
O ×2 at 0.1121 0.5000 0.8564; neighbours 2 Fe at 1.81–1.87 Å, 2 Li at 2.10 Å
F ×2 at 0.1135 0.5000 0.3641; neighbours 2 Fe at 1.97–2.08 Å, 2 Li at 2.13 Å
F ×4 at 0.3697 0.7808 0.8782; neighbours 2 Fe at 1.99–2.03 Å, 1 Li at 2.03 Å
F ×2 at 0.1373 0.0000 0.8609; neighbours 1 Fe at 1.88 Å, 2 Li at 1.92 Å
F ×2 at 0.1534 0.0000 0.4349; neighbours 2 Li at 1.91 Å, 1 Fe at 1.94 Å
Volume 142.9 Å³ per formula unit, formation energy -706 kcal/mol